# Crystal structure (calculated, ±0.05 eV per atom)

NaBaSb
Space group F-43m (No. 216), 12 atoms in the conventional cell
Cell: a = 7.406 Å
Ba ×4 at 0.2500 0.7500 0.2500; neighbours 4 Na at 3.21 Å, 6 Sb at 3.70 Å, 12 Ba at 5.24 Å
Na ×4 at 0.5000 0.5000 0.0000; neighbours 4 Sb at 3.21 Å, 4 Ba at 3.21 Å
Sb ×4 at 0.7500 0.2500 0.7500; neighbours 4 Na at 3.21 Å, 6 Ba at 3.70 Å
Volume 101.6 Å³ per formula unit, formation energy -2.40 eV per formula unit